Relaxed crystal structure (calculated, ±0.03 eV/atom)

### Li4Mn3Cr3Ti2O16
Space group P1 (No. 1), 28 atoms in the conventional cell
Cell: a = 5.739 Å, b = 5.761 Å, c = 9.336 Å, α = 89.17 °, β = 89.90 °, γ = 60.60 °
Li ×1 at 0.6625 0.6816 0.8976; neighbours 4 O at 1.90–1.95 Å
Li ×1 at 0.9979 0.9980 0.9941; neighbours 4 O at 1.75–1.93 Å
Li ×1 at 0.0048 0.9870 0.4945; neighbours 4 O at 1.73–1.93 Å
Li ×1 at 0.3373 0.3357 0.3958; neighbours 4 O at 1.89–1.99 Å
Ti ×1 at 0.6688 0.6584 0.4930; neighbours 6 O at 1.89–2.09 Å
Ti ×1 at 0.3307 0.3355 0.9950; neighbours 6 O at 1.89–2.09 Å
Mn ×1 at 0.8294 0.8280 0.2165; neighbours 6 O at 1.87–2.01 Å
Mn ×1 at 0.1713 0.6557 0.7176; neighbours 6 O at 1.86–2.00 Å
Mn ×1 at 0.6623 0.1712 0.7135; neighbours 6 O at 1.89–2.19 Å
Cr ×1 at 0.3393 0.8301 0.2146; neighbours 6 O at 1.94–2.04 Å
Cr ×1 at 0.8276 0.3415 0.2138; neighbours 6 O at 1.94–2.02 Å
Cr ×1 at 0.1733 0.1669 0.7144; neighbours 6 O at 1.95–2.03 Å
O ×1 at 0.3359 0.8281 0.5993; neighbours 1 Li at 1.92 Å, 1 Ti at 1.94 Å, 1 Mn at 2.00 Å, 1 Cr at 2.03 Å
O ×1 at 0.5211 0.5192 0.3419; neighbours 1 Li at 1.89 Å, 2 Cr at 1.95 Å, 1 Ti at 2.01 Å
O ×1 at 0.6696 0.6759 0.1059; neighbours 1 Mn at 1.87 Å, 2 Cr at 1.94 Å, 1 Li at 1.95 Å
O ×1 at 0.9955 0.9950 0.3087; neighbours 1 Li at 1.73 Å, 1 Mn at 1.87 Å, 2 Cr at 1.94 Å
O ×1 at 0.9979 0.9893 0.8069; neighbours 1 Li at 1.75 Å, 2 Mn at 1.88 Å, 1 Cr at 1.95 Å
O ×1 at 0.8381 0.3219 0.5926; neighbours 1 Ti at 1.92 Å, 1 Li at 1.93 Å, 1 Mn at 1.97 Å, 1 Cr at 2.02 Å
O ×1 at 0.5286 0.9607 0.3390; neighbours 1 Mn at 1.90 Å, 1 Li at 1.96 Å, 1 Cr at 1.98 Å, 1 Ti at 2.07 Å
O ×1 at 0.9641 0.5241 0.3360; neighbours 1 Mn at 1.88 Å, 1 Li at 1.94 Å, 1 Cr at 1.97 Å, 1 Ti at 2.09 Å
O ×1 at 0.1616 0.1703 0.0925; neighbours 1 Ti at 1.89 Å, 1 Li at 1.91 Å, 2 Cr at 2.02 Å
O ×1 at 0.8555 0.8011 0.5924; neighbours 1 Ti at 1.89 Å, 1 Li at 1.89 Å, 2 Mn at 1.96–2.19 Å
O ×1 at 0.0347 0.4850 0.8359; neighbours 1 Mn at 1.88 Å, 1 Li at 1.95 Å, 1 Cr at 1.98 Å, 1 Ti at 2.09 Å
O ×1 at 0.4815 0.0482 0.8424; neighbours 1 Li at 1.90 Å, 1 Mn at 1.93 Å, 1 Cr at 1.95 Å, 1 Ti at 2.04 Å
O ×1 at 0.3370 0.3428 0.6084; neighbours 2 Mn at 1.89 Å, 1 Cr at 1.95 Å, 1 Li at 1.99 Å
O ×1 at 0.1547 0.6707 0.1000; neighbours 1 Li at 1.90 Å, 1 Ti at 1.96 Å, 1 Mn at 1.96 Å, 1 Cr at 2.02 Å
O ×1 at 0.4539 0.5147 0.8482; neighbours 2 Mn at 1.86–2.16 Å, 1 Li at 1.93 Å, 1 Ti at 2.03 Å
O ×1 at 0.6650 0.1637 0.0970; neighbours 1 Ti at 1.92 Å, 1 Li at 1.93 Å, 1 Mn at 2.01 Å, 1 Cr at 2.02 Å
Volume 268.8 Å³ per formula unit, formation energy -2.461 eV/atom